Relaxed crystal structure (calculated, ±0.03 eV/atom)

SrBi2Ta2O9
Space group Cmc2_1 (No. 36), 56 atoms in the conventional cell
Cell: a = 30.094 Å, b = 5.529 Å, c = 5.498 Å
Sr ×4 at 0.5000 0.7450 0.0109; neighbours 12 O at 2.52–3.01 Å
Ta ×8 at 0.9313 0.2534 0.5106; neighbours 6 O at 1.89–2.08 Å
Bi ×8 at 0.8029 0.2734 0.5615; neighbours 3 O at 2.04–2.10 Å
O ×8 at 0.9323 0.9992 0.2628; neighbours 2 Ta at 1.96 Å, 2 Sr at 2.80 Å
O ×8 at 0.6304 0.8199 0.5123; neighbours 1 Ta at 1.89 Å, 1 Bi at 2.04 Å
O ×8 at 0.7868 0.3885 0.2105; neighbours 2 Bi at 2.09 Å
O ×8 at 0.5554 0.0005 0.7616; neighbours 2 Ta at 1.97 Å, 2 Sr at 2.58 Å
O ×4 at 0.5000 0.2899 0.0126; neighbours 2 Ta at 2.08 Å, 4 Sr at 2.52–3.01 Å
Volume 228.7 Å³ per formula unit, formation energy -2.467 eV/atom